## Relaxed crystal structure (computed, ±0.03 eV/atom)

### MgNiMoS4
Space group Imm2 (No. 44), 28 atoms in the conventional cell
Cell: a = 6.788 Å, b = 7.185 Å, c = 10.502 Å
Mg ×2 at 0.5000 0.0000 0.3940; neighbours 4 S at 2.36–2.42 Å
Mg ×2 at 0.0000 0.0000 0.1359; neighbours 4 S at 2.40–2.43 Å
Ni ×4 at 0.0000 0.2597 0.4917; neighbours 6 S at 2.36–2.52 Å
Mo ×4 at 0.2930 0.5000 0.2532; neighbours 6 S at 2.36–2.53 Å, 1 Mo at 2.81 Å
S ×4 at 0.5000 0.2388 0.2314; neighbours 2 Mo at 2.36 Å, 1 Mg at 2.42 Å, 1 Ni at 2.52 Å
S ×4 at 0.7647 0.5000 0.4796; neighbours 2 Ni at 2.36 Å, 1 Mo at 2.41 Å, 1 Mg at 2.43 Å
S ×4 at 0.0000 0.2817 0.2587; neighbours 1 Mg at 2.40 Å, 1 Ni at 2.45 Å, 2 Mo at 2.53 Å
S ×4 at 0.2873 0.5000 0.0203; neighbours 1 Mg at 2.36 Å, 2 Ni at 2.38 Å, 1 Mo at 2.45 Å
Volume 128.1 Å³ per formula unit, formation energy -0.779 eV/atom